# Zr3N4 polymorphs (calculated, ±7 meV/atom)

a) I-43d, 76.0 Å³ per formula unit, energy above the lowest 21 meV/atom; a = 6.724 Å
   Zr (0.750, 0.375, 0.500): 8 N at 2.23–2.44 Å
   N (0.069, 0.569, 0.931): 6 Zr at 2.23–2.44 Å
b) Fd-3m, 94.3 Å³ per formula unit, energy above the lowest 72 meV/atom; a = 9.103 Å; origin choice 2
   Zr (0.250, 0.750, 0.000): 6 N at 2.21 Å
   Zr (0.125, 0.625, 0.625): 4 N at 2.10 Å
   N (0.008, 0.508, 0.242): 4 Zr at 2.10–2.21 Å
c) Pnma, 85.6 Å³ per formula unit, energy above the lowest 0 meV/atom; a = 9.695 Å, b = 3.273 Å, c = 10.783 Å
   Zr (0.732, 0.250, 0.149): 7 N at 2.06–2.97 Å
   Zr (0.609, 0.250, 0.408): 7 N at 2.10–2.68 Å
   Zr (0.568, 0.250, 0.876): 6 N at 2.09–2.36 Å
   N (0.397, 0.250, 0.471): 4 Zr at 2.06–2.16 Å
   N (0.004, 0.250, 0.274): 5 Zr at 2.09–2.97 Å
   N (0.856, 0.250, 0.518): 6 Zr at 2.32–2.68 Å
   N (0.736, 0.750, 0.286): 5 Zr at 2.13–2.43 Å